T2LaMn2O7 in I4/mmm (No. 139): T = Ca, Sr and Ba (computed, from a machine-learned potential, ±0.03 eV/atom)

| compound | a (Å) | c (Å) | volume per formula unit (Å³) | formation energy (eV/atom) |
| --- | --- | --- | --- | --- |
| Ca2LaMn2O7 | 3.805 | 19.306 | 139.7 | -2.868 |
| Sr2LaMn2O7 | 3.847 | 19.942 | 147.5 | -2.881 |
| Ba2LaMn2O7 | 3.920 | 20.649 | 158.6 | -2.833 |

* * *

Crystal structures of La4MnO8 (±8 kJ/mol)

1) I4_1/amd, 178.9 Å³ per formula unit, energy above the lowest 12.1 kJ/mol
   La: 9 O at 2.27–2.73 Å
   La: 9 O at 2.51–2.74 Å
   Mn: 6 O at 1.83–2.05 Å
   O: 5 La at 2.27–2.74 Å
   O: 1 Mn at 2.05 Å, 5 La at 2.63–2.68 Å
   O: 1 Mn at 1.83 Å, 4 La at 2.51–2.55 Å
2) C2/m, 181.8 Å³ per formula unit, energy above the lowest 0.0 kJ/mol
   La: 9 O at 2.27–2.87 Å
   La: 9 O at 2.38–3.25 Å
   Mn: 6 O at 1.84–2.04 Å
   O: 1 Mn at 2.04 Å, 5 La at 2.59–2.87 Å
   O: 5 La at 2.27–3.25 Å
   O: 1 Mn at 1.84 Å, 4 La at 2.51–2.62 Å